Relaxed crystal structures (calculated, ±1.2 kcal/mol per atom)

Fe3OF5
Space group Cm (No. 8), 36 atoms in the conventional cell
Cell: a = 6.511 Å, b = 6.743 Å, c = 9.508 Å, β = 90.46 °
Fe ×2 at 0.0306 0.0000 0.1654; neighbours 1 O at 1.90 Å, 5 F at 2.03–2.16 Å
Fe ×2 at 0.9637 0.0000 0.8354; neighbours 1 O at 1.82 Å, 5 F at 1.99–2.06 Å
Fe ×2 at 0.0010 0.0000 0.5004; neighbours 6 F at 1.98–2.11 Å
Fe ×2 at 0.4955 0.0000 0.0010; neighbours 2 O at 1.83–1.95 Å, 4 F at 2.03–2.06 Å
Fe ×2 at 0.4959 0.0000 0.3240; neighbours 1 O at 1.99 Å, 5 F at 2.03–2.19 Å
Fe ×2 at 0.5058 0.0000 0.6768; neighbours 1 O at 1.95 Å, 5 F at 2.04–2.15 Å
O ×2 at 0.6846 0.0000 0.8427; neighbours 3 Fe at 1.82–1.95 Å
O ×2 at 0.3211 0.0000 0.1514; neighbours 3 Fe at 1.83–1.99 Å
F ×4 at 0.4989 0.6990 0.9882; neighbours 3 Fe at 1.99–2.16 Å
F ×4 at 0.4927 0.6896 0.6764; neighbours 3 Fe at 1.99–2.11 Å
F ×4 at 0.5082 0.6995 0.3351; neighbours 3 Fe at 2.03–2.11 Å
F ×2 at 0.7187 0.0000 0.1525; neighbours 3 Fe at 2.03–2.19 Å
F ×2 at 0.6968 0.0000 0.4995; neighbours 3 Fe at 1.98–2.11 Å
F ×2 at 0.2801 0.0000 0.8413; neighbours 3 Fe at 2.06–2.15 Å
F ×2 at 0.3067 0.0000 0.5102; neighbours 3 Fe at 1.99–2.16 Å
Volume 104.3 Å³ per formula unit, formation energy -479 kcal/mol

NS
Space group P-1 (No. 2), 4 atoms in the conventional cell
Cell: a = 3.718 Å, b = 4.545 Å, c = 4.727 Å, α = 75.49 °, β = 67.26 °, γ = 68.04 °
S ×2 at 0.5099 0.2026 0.2930; neighbours 2 N at 1.64 Å, 1 S at 2.33 Å
N ×2 at 0.5060 0.8313 0.3484; neighbours 2 S at 1.64 Å
Volume 33.9 Å³ per formula unit, formation energy 37 kcal/mol

Rb3Hg2S3ClO12
Space group P2_1 (No. 4), 42 atoms in the conventional cell
Cell: a = 7.812 Å, b = 9.756 Å, c = 9.880 Å, β = 111.22 °
Rb ×2 at 0.6005 0.7498 0.7680; neighbours 9 O at 2.86–3.44 Å, 1 Cl at 3.36 Å
Rb ×2 at 0.1713 0.4431 0.8072; neighbours 9 O at 2.78–3.50 Å, 2 Cl at 3.63–3.65 Å
Rb ×2 at 0.8179 0.1220 0.6319; neighbours 10 O at 2.79–3.70 Å, 1 Cl at 3.30 Å
Hg ×2 at 0.7399 0.5702 0.4533; neighbours 5 O at 2.13–2.48 Å
Hg ×2 at 0.2333 0.8509 0.0029; neighbours 3 O at 2.10–2.49 Å, 1 Cl at 2.32 Å
S ×2 at 0.4740 0.9047 0.3900; neighbours 4 O at 1.45–1.52 Å
S ×2 at 0.5929 0.6075 0.1077; neighbours 4 O at 1.45–1.51 Å
S ×2 at 0.0501 0.7898 0.6391; neighbours 4 O at 1.45–1.51 Å
Cl ×2 at 0.9799 0.1911 0.9832; neighbours 1 Hg at 2.32 Å, 4 Rb at 3.30–3.65 Å
O ×2 at 0.5202 0.7582 0.4016; neighbours 1 S at 1.47 Å, 1 Hg at 2.44 Å, 2 Rb at 2.87–3.44 Å
O ×2 at 0.3956 0.4883 0.6476; neighbours 1 S at 1.45 Å, 3 Rb at 2.78–3.02 Å
O ×2 at 0.0909 0.3459 0.3131; neighbours 1 S at 1.45 Å, 2 Rb at 2.79–2.95 Å
O ×2 at 0.9366 0.3643 0.4865; neighbours 1 S at 1.47 Å, 1 Hg at 2.48 Å, 3 Rb at 3.08–3.60 Å
O ×2 at 0.4835 0.9489 0.5407; neighbours 1 S at 1.52 Å, 1 Hg at 2.13 Å, 2 Rb at 2.86–2.96 Å
O ×2 at 0.5352 0.7472 0.0550; neighbours 1 S at 1.47 Å, 1 Hg at 2.44 Å, 2 Rb at 2.92–3.06 Å
O ×2 at 0.7698 0.2852 0.2417; neighbours 1 S at 1.47 Å, 1 Hg at 2.49 Å, 2 Rb at 2.88–3.43 Å
O ×2 at 0.7692 0.6150 0.2339; neighbours 1 S at 1.49 Å, 1 Hg at 2.30 Å, 2 Rb at 3.01–3.28 Å
O ×2 at 0.4539 0.5322 0.1416; neighbours 1 S at 1.45 Å, 3 Rb at 2.97–3.70 Å
O ×2 at 0.2845 0.9258 0.2881; neighbours 1 S at 1.47 Å, 3 Rb at 3.24–3.39 Å
O ×2 at 0.9948 0.1424 0.4081; neighbours 1 S at 1.51 Å, 1 Hg at 2.15 Å, 2 Rb at 2.83–3.01 Å
O ×2 at 0.6309 0.5384 0.9841; neighbours 1 S at 1.51 Å, 1 Hg at 2.10 Å, 2 Rb at 2.92–3.50 Å
Volume 351.0 Å³ per formula unit, formation energy -808 kcal/mol

Sc2O3
Space group P-3m1 (No. 164), 5 atoms in the conventional cell
Cell: a = 3.357 Å, c = 5.582 Å
Sc ×2 at 0.6667 0.3333 0.7510; neighbours 7 O at 2.02–2.39 Å
O ×2 at 0.6667 0.3333 0.3522; neighbours 4 Sc at 2.02–2.23 Å
O ×1 at 0.0000 0.0000 0.0000; neighbours 6 Sc at 2.39 Å
Volume 54.5 Å³ per formula unit, formation energy -444 kcal/mol

Tm10Mn13C18
Space group I-43m (No. 217), 82 atoms in the conventional cell
Cell: a = 9.962 Å
Tm ×12 at 0.2500 0.0000 0.5000; neighbours 8 C at 2.41–2.58 Å, 8 Mn at 3.06–4.14 Å, 8 Tm at 3.52–3.60 Å
Tm ×8 at 0.2932 0.7068 0.7068; neighbours 6 C at 2.55–2.59 Å, 10 Mn at 3.05–3.57 Å, 6 Tm at 3.60 Å
Mn ×2 at 0.0000 0.0000 0.0000; neighbours 12 Mn at 2.79 Å, 4 Tm at 3.57 Å
Mn ×24 at 0.0780 0.9220 0.7428; neighbours 3 C at 1.87–2.05 Å, 4 Mn at 2.20–2.79 Å, 7 Tm at 3.05–4.14 Å
C ×24 at 0.2612 0.7388 0.9629; neighbours 2 Mn at 1.87 Å, 4 Tm at 2.41–2.59 Å
C ×12 at 0.5000 0.5000 0.0688; neighbours 1 C at 1.37 Å, 2 Mn at 2.05 Å, 4 Tm at 2.58 Å
Volume 494.3 Å³ per formula unit, formation energy -347 kcal/mol

Mg6WNi
Space group Pm (No. 6), 8 atoms in the conventional cell
Cell: a = 5.908 Å, b = 4.402 Å, c = 6.094 Å, β = 109.77 °
Mg ×1 at 0.9396 0.5000 0.6566; neighbours 9 Mg at 2.91–3.20 Å, 2 W at 2.94–3.00 Å, 1 Ni at 3.08 Å
Mg ×1 at 0.6940 0.5000 0.1172; neighbours 2 Ni at 2.68–3.26 Å, 9 Mg at 2.82–3.24 Å, 1 W at 3.01 Å
Mg ×1 at 0.2811 0.0000 0.8798; neighbours 9 Mg at 2.82–3.42 Å, 2 Ni at 2.86 Å, 2 W at 3.04 Å
Mg ×1 at 0.0930 0.0000 0.3518; neighbours 9 Mg at 2.77–3.42 Å, 2 Ni at 2.79 Å, 2 W at 2.97 Å
Mg ×1 at 0.5669 0.0000 0.3697; neighbours 8 Mg at 2.76–3.19 Å, 2 Ni at 2.84 Å, 2 W at 2.91 Å
Mg ×1 at 0.7474 0.0000 0.8507; neighbours 8 Mg at 2.76–3.10 Å, 2 W at 3.00 Å
Ni ×1 at 0.2625 0.5000 0.1727; neighbours 1 W at 2.46 Å, 9 Mg at 2.68–3.26 Å
W ×1 at 0.4155 0.5000 0.6014; neighbours 1 Ni at 2.46 Å, 11 Mg at 2.91–3.04 Å
Volume 149.1 Å³ per formula unit, formation energy 53 kcal/mol


Relaxed crystal structure (±5 kJ/mol per atom)

### MgYb2
Space group Cmcm (No. 63), 12 atoms in the conventional cell
Cell: a = 3.832 Å, b = 17.925 Å, c = 5.794 Å
Yb ×4 at 0.0000 0.9116 0.2500; neighbours 6 Mg at 3.38–3.49 Å, 8 Yb at 3.78–4.29 Å
Yb ×4 at 0.5000 0.7239 0.2500; neighbours 2 Mg at 3.40 Å, 10 Yb at 3.60–3.87 Å
Mg ×4 at 0.0000 0.5671 0.2500; neighbours 8 Yb at 3.38–3.49 Å
Volume 99.5 Å³ per formula unit, formation energy -5 kJ/mol